## Crystal structures of MnNi2Sb (calculated, machine-learned potential, ±3 kJ/mol)

1) F-43m, 54.7 Å³ per formula unit, relative energy 66.6 kJ/mol
   Mn: 4 Sb at 2.61 Å, 10 Ni at 2.61–3.01 Å
   Ni: 4 Ni at 2.61 Å, 4 Mn at 2.61 Å, 6 Sb at 3.01 Å
   Ni: 4 Ni at 2.61 Å, 4 Sb at 2.61 Å, 6 Mn at 3.01 Å
   Sb: 4 Mn at 2.61 Å, 10 Ni at 2.61–3.01 Å
2) Fm-3m, 55.1 Å³ per formula unit, relative energy 0.0 kJ/mol
   Mn: 8 Ni at 2.62 Å, 6 Sb at 3.02 Å
   Ni: 4 Sb at 2.62 Å, 4 Mn at 2.62 Å, 6 Ni at 3.02 Å
   Sb: 8 Ni at 2.62 Å, 6 Mn at 3.02 Å

* * *

## Crystal structures of MnNi2Si (±0.6 kcal/mol)

a) Fm-3m, 46.1 Å³ per formula unit, energy above the lowest 0.0 kcal/mol; a = 5.691 Å
   Mn (0.000, 0.000, 0.500): 8 Ni at 2.46 Å, 6 Si at 2.85 Å
   Si (0.500, 0.000, 0.500): 8 Ni at 2.46 Å, 6 Mn at 2.85 Å
   Ni (0.250, 0.750, 0.750): 4 Si at 2.46 Å, 4 Mn at 2.46 Å, 6 Ni at 2.85 Å

b) P4/mmm, 47.1 Å³ per formula unit, energy above the lowest 4.8 kcal/mol; a = 2.770 Å, c = 6.145 Å
   Mn (0.000, 0.000, 0.000): 8 Ni at 2.63 Å, 4 Mn at 2.77 Å, 2 Si at 3.07 Å
   Si (0.000, 0.000, 0.500): 8 Ni at 2.36 Å, 2 Mn at 3.07 Å
   Ni (0.500, 0.500, 0.287): 4 Si at 2.36 Å, 5 Ni at 2.62–2.77 Å, 4 Mn at 2.63 Å